Relaxed crystal structures (computed, ±0.05 eV/atom)

### Ba3P6O26
Space group C2/c (No. 15), 140 atoms in the conventional cell
Cell: a = 23.624 Å, b = 7.183 Å, c = 12.832 Å, β = 106.95 °
Ba ×8 at 0.6526 0.9670 0.6879; neighbours 11 O at 2.60–3.50 Å
Ba ×4 at 0.5000 0.8149 0.7500; neighbours 10 O at 2.75–3.47 Å
P ×8 at 0.8979 0.9505 0.7697; neighbours 4 O at 1.49–1.59 Å
P ×8 at 0.5193 0.7642 0.0626; neighbours 4 O at 1.47–1.63 Å
P ×8 at 0.6036 0.2148 0.9166; neighbours 4 O at 1.48–1.60 Å
O ×8 at 0.6020 0.4055 0.8516; neighbours 2 P at 1.59 Å
O ×8 at 0.6478 0.3357 0.7010; neighbours 1 P at 1.49 Å, 1 Ba at 2.66 Å
O ×8 at 0.6053 0.6572 0.7270; neighbours 1 P at 1.49 Å, 2 Ba at 2.60–2.83 Å
O ×8 at 0.5394 0.0516 0.6142; neighbours 1 P at 1.49 Å, 2 Ba at 2.63–2.78 Å
O ×8 at 0.5378 0.2943 0.4677; neighbours 1 P at 1.47 Å, 1 Ba at 2.79 Å
O ×8 at 0.5509 0.7493 0.4675; neighbours 2 P at 1.59 Å, 1 Ba at 3.50 Å
O ×8 at 0.5919 0.9445 0.3392; neighbours 1 P at 1.49 Å, 2 Ba at 2.75–2.80 Å
O ×8 at 0.6581 0.2085 0.0101; neighbours 1 P at 1.48 Å, 1 Ba at 2.64 Å
O ×8 at 0.5375 0.3904 0.6595; neighbours 2 P at 1.59–1.63 Å, 1 Ba at 3.47 Å
O ×8 at 0.7543 0.7811 0.8706; neighbours 1 O at 1.28 Å, 2 Ba at 3.13–3.39 Å
O ×8 at 0.7899 0.1365 0.4525; neighbours 2 O at 1.25–1.28 Å
O ×8 at 0.7398 0.7577 0.3363; neighbours 2 Ba at 3.08–3.10 Å
O ×8 at 0.6642 0.2761 0.4995; neighbours 1 O at 1.25 Å, 1 Ba at 3.35 Å
Volume 520.8 Å³ per formula unit, formation energy -1.942 eV/atom

### La2CuAl7
Space group P4mm (No. 99), 10 atoms in the conventional cell
Cell: a = 4.294 Å, c = 10.914 Å
La ×1 at 0.0000 0.0000 0.9987; neighbours 12 Al at 3.21–3.42 Å, 4 Cu at 3.33 Å, 4 La at 4.29 Å
La ×1 at 0.5000 0.5000 0.4958; neighbours 16 Al at 3.28–3.55 Å, 1 Cu at 4.07 Å, 4 La at 4.29 Å
Al ×2 at 0.0000 0.5000 0.2374; neighbours 2 Cu at 2.48 Å, 2 Al at 2.66 Å, 4 La at 3.38–3.54 Å
Al ×2 at 0.5000 0.0000 0.7548; neighbours 4 Al at 2.64–2.69 Å, 4 La at 3.42–3.55 Å
Al ×1 at 0.0000 0.0000 0.6141; neighbours 5 Al at 2.54–2.64 Å, 4 La at 3.30 Å
Al ×1 at 0.0000 0.0000 0.3812; neighbours 5 Al at 2.54–2.66 Å, 4 La at 3.28 Å
Al ×1 at 0.5000 0.5000 0.9027; neighbours 1 Cu at 2.40 Å, 4 Al at 2.69 Å, 4 La at 3.21 Å
Cu ×1 at 0.5000 0.5000 0.1231; neighbours 5 Al at 2.40–2.48 Å, 5 La at 3.33–4.07 Å
Volume 201.3 Å³ per formula unit, formation energy -0.462 eV/atom

### GeP2O9
Space group P2_1/c (No. 14), 48 atoms in the conventional cell
Cell: a = 8.266 Å, b = 4.816 Å, c = 16.697 Å, β = 111.16 °
Ge ×4 at 0.7531 0.2421 0.0055; neighbours 6 O at 1.84–1.87 Å
P ×4 at 0.9907 0.7423 0.0958; neighbours 4 O at 1.50–1.65 Å
P ×4 at 0.4797 0.2440 0.5941; neighbours 4 O at 1.51–1.58 Å
O ×4 at 0.1282 0.6397 0.0636; neighbours 1 P at 1.50 Å, 1 Ge at 1.85 Å
O ×4 at 0.9426 0.0429 0.0754; neighbours 1 P at 1.51 Å, 1 Ge at 1.85 Å
O ×4 at 0.8369 0.5500 0.0756; neighbours 1 P at 1.51 Å, 1 Ge at 1.86 Å
O ×4 at 0.0827 0.7526 0.2011; neighbours 1 O at 1.34 Å, 1 P at 1.65 Å
O ×4 at 0.3259 0.4400 0.5667; neighbours 1 P at 1.52 Å, 1 Ge at 1.85 Å
O ×4 at 0.4377 0.9458 0.5649; neighbours 1 P at 1.52 Å, 1 Ge at 1.87 Å
O ×4 at 0.5349 0.1873 0.6937; neighbours 1 P at 1.58 Å
O ×4 at 0.3710 0.6371 0.4272; neighbours 1 P at 1.51 Å, 1 Ge at 1.84 Å
O ×4 at 0.1490 0.0002 0.7278; neighbours 1 O at 1.34 Å
Volume 155.0 Å³ per formula unit, formation energy -1.662 eV/atom

### LiMn3OF8
Space group Pc (No. 7), 52 atoms in the conventional cell
Cell: a = 5.256 Å, b = 5.384 Å, c = 23.166 Å, β = 102.95 °
Li ×2 at 0.1893 0.3173 0.5046; neighbours 4 F at 1.81–1.99 Å
Li ×2 at 0.7767 0.1848 0.9896; neighbours 4 F at 1.80–1.96 Å
Mn ×2 at 0.8336 0.1443 0.2389; neighbours 3 F at 1.85–2.04 Å, 2 O at 1.86–1.90 Å
Mn ×2 at 0.5969 0.0310 0.6150; neighbours 5 F at 1.80–2.05 Å, 1 O at 1.84 Å
Mn ×2 at 0.8675 0.9800 0.8807; neighbours 5 F at 1.84–2.06 Å, 1 O at 1.89 Å
Mn ×2 at 0.4818 0.7528 0.2505; neighbours 2 O at 1.84–1.91 Å, 4 F at 1.87–2.17 Å
Mn ×2 at 0.3675 0.4869 0.8874; neighbours 6 F at 1.81–2.13 Å
Mn ×2 at 0.1011 0.5267 0.6156; neighbours 6 F at 1.83–2.21 Å
O ×2 at 0.6348 0.1123 0.6935; neighbours 3 Mn at 1.84–1.90 Å
O ×2 at 0.7195 0.0218 0.7990; neighbours 3 Mn at 1.86–1.91 Å
F ×2 at 0.9168 0.2379 0.6147; neighbours 2 Mn at 1.83–2.02 Å
F ×2 at 0.0730 0.3094 0.8880; neighbours 2 Mn at 1.82–2.06 Å
F ×2 at 0.2805 0.1819 0.1160; neighbours 2 Mn at 1.83–2.02 Å
F ×2 at 0.6644 0.3411 0.3859; neighbours 2 Mn at 1.82–2.05 Å
F ×2 at 0.0032 0.9417 0.9628; neighbours 2 Li at 1.85–1.96 Å, 1 Mn at 1.89 Å
F ×2 at 0.5914 0.9322 0.5406; neighbours 1 Mn at 1.80 Å, 1 Li at 1.80 Å
F ×2 at 0.1831 0.9909 0.7411; neighbours 2 Mn at 1.97–2.06 Å
F ×2 at 0.8217 0.7401 0.6545; neighbours 3 Mn at 2.04–2.21 Å
F ×2 at 0.1378 0.8036 0.8616; neighbours 2 Mn at 1.84–2.10 Å
F ×2 at 0.6073 0.8358 0.4062; neighbours 2 Mn at 1.89–2.13 Å, 1 Li at 1.94 Å
F ×2 at 0.3769 0.6900 0.0857; neighbours 1 Li at 1.92 Å, 2 Mn at 1.92–2.10 Å
F ×2 at 0.2706 0.4721 0.6945; neighbours 2 Mn at 1.87–1.93 Å
F ×2 at 0.3366 0.4052 0.8074; neighbours 2 Mn at 1.87 Å
F ×2 at 0.7791 0.5353 0.7630; neighbours 2 Mn at 1.85–2.17 Å
F ×2 at 0.9696 0.5622 0.5352; neighbours 1 Mn at 1.85 Å, 2 Li at 1.88–1.99 Å
F ×2 at 0.4160 0.5404 0.9664; neighbours 1 Li at 1.81 Å, 1 Mn at 1.81 Å
Volume 159.7 Å³ per formula unit, formation energy -2.684 eV/atom

### TlTi3N
Space group Pm-3m (No. 221), 5 atoms in the conventional cell
Cell: a = 4.187 Å
Ti ×3 at 0.5000 0.0000 0.0000; neighbours 2 N at 2.09 Å, 4 Tl at 2.96 Å, 8 Ti at 2.96 Å
Tl ×1 at 0.5000 0.5000 0.5000; neighbours 12 Ti at 2.96 Å
N ×1 at 0.0000 0.0000 0.0000; neighbours 6 Ti at 2.09 Å
Volume 73.4 Å³ per formula unit, formation energy -0.867 eV/atom

### K2CuSbCl6
Space group Fm-3m (No. 225), 40 atoms in the conventional cell
Cell: a = 10.178 Å
K ×8 at 0.2500 0.2500 0.2500; neighbours 12 Cl at 3.60 Å
Cu ×4 at 0.5000 0.5000 0.0000; neighbours 6 Cl at 2.47 Å
Sb ×4 at 0.0000 0.0000 0.5000; neighbours 6 Cl at 2.61 Å
Cl ×24 at 0.2568 0.5000 0.0000; neighbours 1 Cu at 2.47 Å, 1 Sb at 2.61 Å, 4 K at 3.60 Å
Volume 263.6 Å³ per formula unit, formation energy -1.407 eV/atom